Crystal structure (computed, ±0.05 eV per atom)

### PtSiSb
Space group Pbca (No. 61), 24 atoms in the conventional cell
Cell: a = 6.292 Å, b = 6.334 Å, c = 11.392 Å
Si ×8 at 0.3545 0.7619 0.9258; neighbours 3 Pt at 2.39–2.43 Å, 1 Sb at 2.59 Å
Sb ×8 at 0.6170 0.5018 0.8273; neighbours 1 Si at 2.59 Å, 3 Pt at 2.68 Å
Pt ×8 at 0.0100 0.6154 0.8928; neighbours 3 Si at 2.39–2.43 Å, 3 Sb at 2.68 Å, 1 Pt at 2.85 Å
Volume 56.8 Å³ per formula unit, formation energy -1.52 eV per formula unit